# Relaxed crystal structure (calculated, ±5 kJ/mol per atom)

YHSO5
Space group P2_1/c (No. 14), 64 atoms in the conventional cell
Cell: a = 7.933 Å, b = 10.847 Å, c = 10.943 Å, β = 132.54 °
Y ×4 at 0.2886 0.4383 0.6274; neighbours 8 O at 2.24–2.67 Å
Y ×4 at 0.7775 0.4241 0.0895; neighbours 8 O at 2.28–2.65 Å
H ×4 at 0.0496 0.5889 0.3559; neighbours 1 O at 0.97 Å
H ×4 at 0.5467 0.6208 0.8825; neighbours 1 O at 0.97 Å
S ×4 at 0.3657 0.3287 0.3655; neighbours 4 O at 1.45–1.49 Å
S ×4 at 0.0913 0.6906 0.1344; neighbours 4 O at 1.46–1.48 Å
O ×4 at 0.3740 0.3272 0.5032; neighbours 1 S at 1.46 Å, 1 Y at 2.24 Å
O ×4 at 0.1821 0.7364 0.2957; neighbours 1 S at 1.47 Å, 1 Y at 2.30 Å
O ×4 at 0.0081 0.7950 0.0214; neighbours 1 S at 1.46 Å, 1 Y at 2.33 Å
O ×4 at 0.1438 0.3729 0.2158; neighbours 1 S at 1.45 Å, 1 Y at 2.29 Å
O ×4 at 0.9062 0.6040 0.0701; neighbours 1 S at 1.46 Å, 1 Y at 2.28 Å
O ×4 at 0.4702 0.5460 0.8697; neighbours 1 H at 0.97 Å, 3 Y at 2.30–2.36 Å
O ×4 at 0.9854 0.5131 0.3565; neighbours 1 H at 0.97 Å, 3 Y at 2.36–2.38 Å
O ×4 at 0.7291 0.3727 0.8497; neighbours 1 S at 1.48 Å, 2 Y at 2.45–2.67 Å
O ×4 at 0.4531 0.5942 0.5972; neighbours 1 S at 1.46 Å, 1 Y at 2.29 Å
O ×4 at 0.4049 0.3008 0.8440; neighbours 1 S at 1.49 Å, 2 Y at 2.40–2.65 Å
Volume 86.7 Å³ per formula unit, formation energy -1859 kJ/mol